Crystal structures (computed, ±0.03 eV per atom)

K5In3P6Se19
Space group P-1 (No. 2), 66 atoms in the conventional cell
Cell: a = 7.676 Å, b = 13.163 Å, c = 18.345 Å, α = 87.21 °, β = 88.67 °, γ = 82.10 °
K ×2 at 0.7326 0.4062 0.0720; neighbours 9 Se at 3.27–4.05 Å
K ×2 at 0.9480 0.1547 0.4425; neighbours 9 Se at 3.29–3.99 Å
K ×2 at 0.7419 0.7846 0.2023; neighbours 8 Se at 3.26–4.10 Å
K ×2 at 0.5783 0.6439 0.3900; neighbours 9 Se at 3.26–4.22 Å
K ×2 at 0.2345 0.8851 0.0909; neighbours 11 Se at 3.28–4.17 Å
In ×2 at 0.5050 0.0996 0.3302; neighbours 6 Se at 2.67–2.86 Å
In ×2 at 0.2431 0.2637 0.1593; neighbours 4 Se at 2.54–2.64 Å
In ×2 at 0.1844 0.4345 0.3225; neighbours 5 Se at 2.59–2.97 Å
P ×2 at 0.6375 0.0593 0.1317; neighbours 3 Se at 2.13–2.22 Å, 1 P at 2.25 Å
P ×2 at 0.8609 0.0997 0.1970; neighbours 3 Se at 2.13–2.23 Å, 1 P at 2.25 Å
P ×2 at 0.1216 0.5700 0.1431; neighbours 3 Se at 2.13–2.22 Å, 1 P at 2.25 Å
P ×2 at 0.3768 0.6064 0.1864; neighbours 3 Se at 2.15–2.21 Å, 1 P at 2.25 Å
P ×2 at 0.9113 0.4387 0.5064; neighbours 3 Se at 2.13–2.23 Å, 1 P at 2.25 Å
P ×2 at 0.5021 0.9341 0.4639; neighbours 3 Se at 2.18–2.20 Å, 1 P at 2.23 Å
Se ×2 at 0.2107 0.2385 0.2968; neighbours 3 In at 2.54–2.76 Å, 1 K at 3.54 Å
Se ×2 at 0.4546 0.9990 0.2106; neighbours 1 P at 2.19 Å, 1 In at 2.68 Å, 2 K at 3.33 Å
Se ×2 at 0.5143 0.2057 0.0780; neighbours 1 P at 2.22 Å, 1 In at 2.58 Å, 2 K at 3.31–3.77 Å
Se ×2 at 0.7381 0.9509 0.0537; neighbours 1 P at 2.13 Å, 4 K at 3.36–4.11 Å
Se ×2 at 0.7383 0.2150 0.2725; neighbours 1 P at 2.20 Å, 1 In at 2.67 Å, 1 K at 3.55 Å
Se ×2 at 0.9989 0.1708 0.1038; neighbours 1 P at 2.23 Å, 1 In at 2.62 Å, 3 K at 3.50–4.17 Å
Se ×2 at 0.9993 0.9633 0.2463; neighbours 1 P at 2.13 Å, 2 K at 3.41–3.46 Å
Se ×2 at 0.1748 0.4327 0.0760; neighbours 1 P at 2.22 Å, 1 In at 2.64 Å, 2 K at 3.46–3.48 Å
Se ×2 at 0.9486 0.5365 0.2373; neighbours 1 P at 2.22 Å, 1 In at 2.60 Å, 3 K at 3.47–4.10 Å
Se ×2 at 0.0079 0.6942 0.0729; neighbours 1 P at 2.13 Å, 3 K at 3.26–3.49 Å
Se ×2 at 0.4794 0.4579 0.2418; neighbours 1 P at 2.21 Å, 1 In at 2.72 Å, 2 K at 3.67–3.90 Å
Se ×2 at 0.3130 0.7320 0.2571; neighbours 1 P at 2.15 Å, 3 K at 3.28–3.59 Å
Se ×2 at 0.5304 0.6394 0.0911; neighbours 1 P at 2.15 Å, 4 K at 3.27–3.76 Å
Se ×2 at 0.8421 0.4103 0.3953; neighbours 1 P at 2.18 Å, 1 In at 2.97 Å, 2 K at 3.42–3.44 Å
Se ×2 at 0.0218 0.3084 0.5713; neighbours 1 P at 2.13 Å, 2 K at 3.29–3.32 Å
Se ×2 at 0.6741 0.5267 0.5571; neighbours 1 P at 2.23 Å, 1 In at 2.59 Å, 2 K at 3.26–3.41 Å
Se ×2 at 0.2726 0.9670 0.3941; neighbours 1 P at 2.18 Å, 1 In at 2.86 Å, 2 K at 3.39–3.80 Å
Se ×2 at 0.7340 0.9392 0.3914; neighbours 1 P at 2.20 Å, 1 In at 2.77 Å, 4 K at 3.64–4.22 Å
Se ×2 at 0.5063 0.7994 0.5381; neighbours 1 P at 2.18 Å, 1 In at 2.81 Å, 2 K at 3.47 Å
Volume 916.7 Å³ per formula unit, formation energy -21.17 eV per formula unit

---

K2In2P3Se10
Space group P2_1/c (No. 14), 68 atoms in the conventional cell
Cell: a = 19.696 Å, b = 7.694 Å, c = 13.197 Å, β = 106.83 °
K ×4 at 0.9193 0.9455 0.3226; neighbours 9 Se at 3.25–4.20 Å
K ×4 at 0.5732 0.1475 0.4022; neighbours 8 Se at 3.36–3.68 Å
In ×4 at 0.8237 0.4720 0.4681; neighbours 6 Se at 2.60–2.97 Å
In ×4 at 0.3117 0.3555 0.3976; neighbours 5 Se at 2.49–3.53 Å
P ×4 at 0.9792 0.3864 0.4470; neighbours 3 Se at 2.16–2.19 Å, 1 P at 2.24 Å
P ×4 at 0.6642 0.4372 0.2251; neighbours 3 Se at 2.15–2.23 Å, 1 P at 2.25 Å
P ×4 at 0.3475 0.1764 0.1836; neighbours 3 Se at 2.18–2.20 Å, 1 P at 2.25 Å
Se ×4 at 0.9277 0.2178 0.5367; neighbours 1 P at 2.19 Å, 1 In at 2.79 Å, 2 K at 3.30–3.48 Å
Se ×4 at 0.9295 0.7719 0.0871; neighbours 1 P at 2.16 Å, 1 In at 2.97 Å, 3 K at 3.44–3.82 Å
Se ×4 at 0.8946 0.4876 0.3140; neighbours 1 P at 2.18 Å, 1 In at 2.78 Å, 2 K at 3.55–4.20 Å
Se ×4 at 0.7828 0.0812 0.1359; neighbours 2 In at 2.49–2.60 Å, 1 K at 3.25 Å
Se ×4 at 0.7575 0.7792 0.3960; neighbours 1 P at 2.18 Å, 2 In at 2.73–3.53 Å, 1 K at 3.81 Å
Se ×4 at 0.7235 0.2580 0.3459; neighbours 1 P at 2.17 Å, 1 In at 2.71 Å, 1 K at 3.36 Å
Se ×4 at 0.5593 0.3401 0.1514; neighbours 1 P at 2.15 Å, 3 K at 3.38–3.56 Å
Se ×4 at 0.4110 0.0993 0.0788; neighbours 1 P at 2.20 Å, 1 In at 2.64 Å, 1 K at 3.49 Å
Se ×4 at 0.4083 0.3714 0.2946; neighbours 1 P at 2.19 Å, 1 In at 2.64 Å, 2 K at 3.46–3.59 Å
Se ×4 at 0.2770 0.0279 0.3859; neighbours 1 P at 2.23 Å, 1 In at 2.60 Å, 1 K at 3.68 Å
Volume 478.6 Å³ per formula unit, formation energy -10.11 eV per formula unit